Relaxed crystal structures (calculated, machine-learned potential, ±0.05 eV/atom)

### Pr3Dy
Space group P6_3/mmc (No. 194), 8 atoms in the conventional cell
Cell: a = 7.253 Å, c = 5.833 Å
Pr ×6 at 0.3362 0.1681 0.7500; neighbours 4 Dy at 3.58–3.63 Å, 8 Pr at 3.60–3.66 Å
Dy ×2 at 0.6667 0.3333 0.2500; neighbours 12 Pr at 3.58–3.63 Å
Volume 132.9 Å³ per formula unit, formation energy 0.023 eV/atom
Same arrangement of atoms: BaEu3, Ti3Bi, Lu3Sc, Sr3Ac

### Na5H2P3O11
Space group P1 (No. 1), 42 atoms in the conventional cell
Cell: a = 6.807 Å, b = 6.926 Å, c = 11.094 Å, α = 82.37 °, β = 82.26 °, γ = 76.17 °
Na ×1 at 0.9969 0.9243 0.2457; neighbours 6 O at 2.38–2.87 Å
Na ×1 at 0.9841 0.0882 0.7341; neighbours 6 O at 2.24–2.82 Å, 2 H at 2.25–2.31 Å
Na ×1 at 0.4297 0.0540 0.2626; neighbours 6 O at 2.33–2.75 Å
Na ×1 at 0.5702 0.9557 0.7508; neighbours 6 O at 2.24–2.78 Å
Na ×1 at 0.4310 0.5436 0.2704; neighbours 6 O at 2.31–2.59 Å
Na ×1 at 0.5619 0.4659 0.7441; neighbours 6 O at 2.30–2.80 Å
Na ×1 at 0.2067 0.3155 0.4996; neighbours 6 O at 2.29–2.67 Å
Na ×1 at 0.7988 0.6774 0.5099; neighbours 8 O at 2.29–2.92 Å
Na ×1 at 0.1996 0.3229 0.9881; neighbours 6 O at 2.30–2.96 Å
Na ×1 at 0.7882 0.7036 0.0472; neighbours 2 H at 2.13–2.21 Å, 5 O at 2.15–2.60 Å
P ×1 at 0.0649 0.5785 0.7046; neighbours 4 O at 1.51–1.66 Å
P ×1 at 0.9498 0.4241 0.2932; neighbours 4 O at 1.50–1.68 Å
P ×1 at 0.3317 0.7979 0.5361; neighbours 4 O at 1.50–1.63 Å
P ×1 at 0.6972 0.2055 0.4752; neighbours 4 O at 1.49–1.59 Å
P ×1 at 0.3096 0.8263 0.9973; neighbours 4 O at 1.48–1.58 Å
P ×1 at 0.6820 0.2144 0.0291; neighbours 4 O at 1.50–1.57 Å
H ×1 at 0.9814 0.9901 0.4901; neighbours 1 O at 1.03 Å
H ×1 at 0.5038 0.5403 0.9976; neighbours 1 O at 1.03 Å
H ×1 at 0.9271 0.8338 0.8727; neighbours 1 H at 0.74 Å, 2 Na at 2.21–2.25 Å
H ×1 at 0.9202 0.9049 0.9183; neighbours 1 H at 0.74 Å, 2 Na at 2.13–2.31 Å
O ×1 at 0.2110 0.6194 0.5761; neighbours 2 P at 1.63–1.66 Å, 2 Na at 2.38–2.92 Å
O ×1 at 0.8348 0.3636 0.4319; neighbours 2 P at 1.59–1.68 Å, 2 Na at 2.39–2.67 Å
O ×1 at 0.0616 0.5703 0.3281; neighbours 1 P at 1.52 Å, 4 Na at 2.46–2.57 Å
O ×1 at 0.9804 0.4106 0.6723; neighbours 1 P at 1.52 Å, 4 Na at 2.24–2.80 Å
O ×1 at 0.0882 0.2332 0.2537; neighbours 1 P at 1.51 Å, 3 Na at 2.37–2.96 Å
O ×1 at 0.9010 0.7685 0.7126; neighbours 1 P at 1.51 Å, 3 Na at 2.33–2.64 Å
O ×1 at 0.4913 0.7660 0.6237; neighbours 1 P at 1.51 Å, 3 Na at 2.24–2.30 Å
O ×1 at 0.5288 0.2364 0.3960; neighbours 1 P at 1.50 Å, 3 Na at 2.31–2.39 Å
O ×1 at 0.1712 0.9927 0.5494; neighbours 1 P at 1.53 Å, 2 Na at 2.29–2.35 Å
O ×1 at 0.8515 0.9996 0.4498; neighbours 1 H at 1.03 Å, 1 P at 1.59 Å, 2 Na at 2.34–2.42 Å
O ×1 at 0.4204 0.7737 0.4057; neighbours 1 P at 1.50 Å, 3 Na at 2.31–2.86 Å
O ×1 at 0.6384 0.2153 0.6094; neighbours 1 P at 1.49 Å, 3 Na at 2.32–2.79 Å
O ×1 at 0.2019 0.5235 0.8056; neighbours 1 P at 1.51 Å, 2 Na at 2.30–2.40 Å
O ×1 at 0.7785 0.5162 0.2173; neighbours 1 P at 1.50 Å, 2 Na at 2.15–2.33 Å
O ×1 at 0.2708 0.0042 0.9059; neighbours 1 P at 1.48 Å, 3 Na at 2.42–2.82 Å
O ×1 at 0.7356 0.0224 0.1109; neighbours 1 P at 1.50 Å, 3 Na at 2.34–2.48 Å
O ×1 at 0.3308 0.8589 0.1279; neighbours 1 P at 1.53 Å, 3 Na at 2.40–2.53 Å
O ×1 at 0.6780 0.1947 0.8927; neighbours 1 P at 1.54 Å, 3 Na at 2.39–2.71 Å
O ×1 at 0.4855 0.3507 0.0790; neighbours 1 P at 1.52 Å, 3 Na at 2.37–2.75 Å
O ×1 at 0.5070 0.6753 0.9467; neighbours 1 H at 1.03 Å, 1 P at 1.58 Å, 3 Na at 2.40–2.78 Å
O ×1 at 0.1420 0.7055 0.0373; neighbours 1 P at 1.56 Å, 3 Na at 2.40–2.87 Å
O ×1 at 0.8566 0.3328 0.0018; neighbours 1 P at 1.57 Å, 2 Na at 2.30–2.60 Å
Volume 250.2 Å³ per formula unit, formation energy -2.172 eV/atom

### Sm2AgIn
Space group Fm-3m (No. 225), 16 atoms in the conventional cell
Cell: a = 7.486 Å
Sm ×8 at 0.2500 0.7500 0.2500; neighbours 4 Ag at 3.24 Å, 4 In at 3.24 Å, 6 Sm at 3.74 Å
In ×4 at 0.0000 0.0000 0.0000; neighbours 8 Sm at 3.24 Å
Ag ×4 at 0.0000 0.0000 0.5000; neighbours 8 Sm at 3.24 Å
Volume 104.9 Å³ per formula unit, formation energy -0.438 eV/atom
Same arrangement of atoms: Ca2HgPb, LiPr2Al, Ac2CdGa, Ho2ZnHg

### CdSiN2
Space group I-42d (No. 122), 16 atoms in the conventional cell
Cell: a = 4.773 Å, c = 8.160 Å
Cd ×4 at 0.5000 0.0000 0.2500; neighbours 4 N at 2.26 Å
Si ×4 at 0.0000 0.5000 0.2500; neighbours 4 N at 1.74 Å
N ×8 at 0.7500 0.3404 0.3750; neighbours 2 Si at 1.74 Å, 2 Cd at 2.26 Å
Volume 46.5 Å³ per formula unit, formation energy -0.692 eV/atom
Same arrangement of atoms: NaCrN2, MgSiP2, CdGeN2, CuBSe2